CeTPb, T = Cu, Ag and Au, space group P6_3mc (No. 186) (computed, ±5 kJ/mol per atom)

compound  a (Å)  c (Å)  volume per formula unit (Å³)  T–Pb distance (Å)  formation energy (kJ/mol)
CeCuPb    4.614  7.817  72.1                          2.70               -172
CeAgPb    4.820  7.689  77.3                          2.85               -178
CeAuPb    4.785  7.663  76.0                          2.85               -230


Crystal structure (±0.05 eV/atom)

Ce5NiPb3
Space group P6_3/mcm (No. 193), 18 atoms in the conventional cell
Cell: a = 9.483 Å, c = 6.821 Å
Ce ×6; neighbours 2 Ni at 2.88 Å, 5 Pb at 3.28–3.69 Å, 10 Ce at 4.03–4.13 Å
Ce ×4; neighbours 6 Pb at 3.37 Å, 8 Ce at 3.41–4.03 Å
Ni ×2; neighbours 6 Ce at 2.88 Å
Pb ×6; neighbours 9 Ce at 3.28–3.69 Å
Volume 265.6 Å³ per formula unit, formation energy -0.681 eV/atom


Crystal structure (±5 kJ/mol per atom)

### CePb2
Space group C2/m (No. 12), 6 atoms in the conventional cell
Cell: a = 5.244 Å, b = 11.208 Å, c = 3.843 Å, β = 129.21 °
Ce ×2 at 0.0000 0.0000 0.0000; neighbours 10 Pb at 3.29–3.61 Å, 4 Ce at 3.84–4.10 Å
Pb ×4 at 0.5000 0.1780 0.0000; neighbours 4 Pb at 3.08–3.39 Å, 5 Ce at 3.29–3.61 Å
Volume 87.5 Å³ per formula unit, formation energy −123 kJ/mol


Coordination of Pb by Cl alone, 66 crystal sites

neighbours  share
6           39%
8           38%
7           20%
4           3%